## Ba2MgMn2O6 polymorphs (calculated, ±7 meV/atom)

1) P-1, 155.0 Å³ per formula unit, energy above the lowest 17 meV/atom
   Ba: 9 O at 2.66–3.53 Å
   Mg: 4 O at 1.95–2.02 Å
   Mn: 6 O at 1.90–2.33 Å, 2 Mn at 2.65 Å
   O: 2 Mn at 1.90–2.33 Å, 0 to 1 Mg at 1.95–2.02 Å, 2 to 4 Ba at 2.66–3.53 Å
2) P1, 158.9 Å³ per formula unit, energy above the lowest 11 meV/atom
   Ba: 9 to 10 O at 2.56–3.59 Å
   Mg: 4 O at 1.92–1.98 Å
   Mn: 5 to 6 O at 1.88–2.63 Å, 1 Mn at 2.75 Å
   O: 1 to 2 Mn at 1.88–2.63 Å, 2 to 4 Ba at 2.56–3.59 Å, 0 to 1 Mg at 1.92–1.98 Å
3) P1, 151.9 Å³ per formula unit, energy above the lowest 37 meV/atom
   Ba: 10 O at 2.56–3.37 Å
   Mg: 5 O at 1.99–2.17 Å
   Mn: 5 O at 1.88–2.06 Å, 2 Mn at 2.70–2.81 Å
   O: 1 to 2 Mn at 1.88–2.06 Å, 0 to 1 Mg at 1.99–2.17 Å, 2 to 4 Ba at 2.56–3.37 Å
4) C2, 156.2 Å³ per formula unit, energy above the lowest 0 meV/atom
   Ba: 8 O at 2.68–2.95 Å
   Mg: 5 O at 2.06–2.13 Å
   Mn: 5 O at 1.83–2.10 Å
   O: 1 to 2 Mn at 1.83–2.10 Å, 0 to 1 Mg at 2.06–2.13 Å, 2 to 4 Ba at 2.68–2.95 Å


## Ba2MgMn2P4O14 polymorphs (±15 kJ/mol)

a) P1, 318.8 Å³ per formula unit, energy above the lowest 0.0 kJ/mol; a = 5.469 Å, b = 7.290 Å, c = 8.251 Å, α = 103.2 °, β = 95.3 °, γ = 90.1 °
   Ba: 10 O at 2.67–3.56 Å
   Mg: 4 O at 2.01–2.20 Å
   Mn: 3 to 5 O at 2.04–2.31 Å
   P: 4 O at 1.50–1.64 Å
   O: 1 to 2 P at 1.50–1.64 Å, 0 to 1 Mg at 2.01–2.20 Å, 0 to 3 Ba at 2.67–3.56 Å, 0 to 2 Mn at 2.04–2.31 Å

b) P1, 362.0 Å³ per formula unit, energy above the lowest 13.6 kJ/mol; a = 5.290 Å, b = 7.541 Å, c = 9.520 Å, α = 97.8 °, β = 105.6 °, γ = 90.3 °
   Ba: 8 to 9 O at 2.62–3.39 Å
   Mg: 3 O at 1.99–2.12 Å
   Mn: 4 O at 2.08–2.42 Å
   P: 4 O at 1.49–1.61 Å
   O: 1 to 2 P at 1.49–1.61 Å, 0 to 1 Mg at 1.99–2.12 Å, 0 to 1 Mn at 2.08–2.42 Å, 0 to 3 Ba at 2.62–3.39 Å


## Ba2MgMo4P8O28 polymorphs (±7 kcal/mol)

1) P1, 571.7 Å³ per formula unit, energy above the lowest 12.6 kcal/mol; a = 7.580 Å, b = 7.732 Å, c = 9.998 Å, α = 79.3 °, β = 83.3 °, γ = 89.8 °
   Ba: 10 to 11 O at 2.61–3.51 Å
   Mg: 5 O at 1.92–2.13 Å
   Mo: 5 to 6 O at 2.05–2.43 Å
   P: 4 O at 1.49–1.63 Å
   O: 1 to 2 P at 1.49–1.63 Å, 0 to 1 Mo at 2.05–2.43 Å, 0 to 1 Ba at 2.61–3.51 Å, 0 to 1 Mg at 1.92–2.13 Å
2) C2, 596.2 Å³ per formula unit, energy above the lowest 0.0 kcal/mol; a = 11.796 Å, b = 10.416 Å, c = 10.279 Å, β = 109.3 °
   Ba: 10 O at 2.64–3.35 Å
   Mg: 4 O at 1.94–1.96 Å
   Mo: 5 to 6 O at 2.06–2.49 Å
   P: 4 O at 1.49–1.62 Å
   O: 1 to 2 P at 1.49–1.62 Å, 0 to 1 Mo at 2.06–2.49 Å, 0 to 1 Ba at 2.64–3.35 Å, 0 to 1 Mg at 1.94–1.96 Å
3) P1, 569.0 Å³ per formula unit, energy above the lowest 8.6 kcal/mol; a = 7.698 Å, b = 7.713 Å, c = 9.998 Å, α = 76.8 °, β = 80.0 °, γ = 88.5 °
   Ba: 11 O at 2.66–3.47 Å
   Mg: 5 O at 1.93–2.23 Å
   Mo: 5 to 6 O at 2.05–2.35 Å
   P: 4 O at 1.48–1.65 Å
   O: 1 to 2 P at 1.48–1.65 Å, 0 to 1 Mo at 2.05–2.35 Å, 0 to 1 Ba at 2.66–3.47 Å, 0 to 1 Mg at 1.93–2.23 Å
4) P1, 577.6 Å³ per formula unit, energy above the lowest 23.7 kcal/mol; a = 7.629 Å, b = 7.741 Å, c = 10.015 Å, α = 99.1 °, β = 98.4 °, γ = 90.1 °
   Ba: 10 O at 2.54–3.55 Å
   Mg: 4 O at 2.05–2.32 Å
   Mo: 5 to 6 O at 2.07–2.66 Å
   P: 4 O at 1.47–1.63 Å
   O: 1 to 2 P at 1.47–1.63 Å, 0 to 1 Mo at 2.07–2.66 Å, 0 to 2 Ba at 2.54–3.55 Å, 0 to 1 Mg at 2.05–2.32 Å
5) P1, 582.5 Å³ per formula unit, energy above the lowest 4.1 kcal/mol; a = 7.861 Å, b = 7.875 Å, c = 9.929 Å, α = 76.3 °, β = 77.8 °, γ = 84.0 °
   Ba: 11 O at 2.66–3.61 Å
   Mg: 5 O at 1.96–2.24 Å
   Mo: 5 to 6 O at 2.03–2.73 Å
   P: 4 O at 1.47–1.68 Å
   O: 1 to 2 P at 1.47–1.68 Å, 0 to 1 Mo at 2.03–2.73 Å, 0 to 1 Ba at 2.66–3.61 Å, 0 to 1 Mg at 1.96–2.24 Å